# Crystal structure (computed, ±0.7 kcal/mol per atom)

### Rb2LiRhF6
Space group Fm-3m (No. 225), 40 atoms in the conventional cell
Cell: a = 8.159 Å
Rb ×8 at 0.7500 0.7500 0.2500; neighbours 12 F at 2.89 Å
Li ×4 at 0.0000 0.0000 0.0000; neighbours 6 F at 2.10 Å
Rh ×4 at 0.0000 0.0000 0.5000; neighbours 6 F at 1.98 Å
F ×24 at 0.7425 0.5000 0.5000; neighbours 1 Rh at 1.98 Å, 1 Li at 2.10 Å, 4 Rb at 2.89 Å
Volume 135.8 Å³ per formula unit, formation energy -604 kcal/mol